## Crystal structure (computed, ±0.07 eV per atom)

ThRhSn
Space group P-62m (No. 189), 9 atoms in the conventional cell
Cell: a = 7.473 Å, c = 4.088 Å
Th ×3 at 0.4122 0.4122 0.0000; neighbours 5 Rh at 3.04–3.08 Å, 6 Sn at 3.25–3.38 Å, 6 Th at 3.91–4.09 Å
Sn ×3 at 0.7500 0.7500 0.5000; neighbours 4 Rh at 2.77–2.85 Å, 2 Sn at 3.24 Å, 6 Th at 3.25–3.38 Å
Rh ×2 at 0.6667 0.3333 0.5000; neighbours 3 Sn at 2.85 Å, 6 Th at 3.04 Å
Rh ×1 at 0.0000 0.0000 0.0000; neighbours 6 Sn at 2.77 Å, 3 Th at 3.08 Å
Volume 65.9 Å³ per formula unit, formation energy −3.06 eV per formula unit

---

## Crystal structure (±1.2 kcal/mol per atom)

KMg14Sn
Space group P-6m2 (No. 187), 16 atoms in the conventional cell
Cell: a = 6.521 Å, c = 10.538 Å
K ×1; neighbours 12 Mg at 3.26–3.38 Å
Mg ×3; neighbours 10 Mg at 3.13–3.35 Å, 2 Sn at 3.26 Å
Mg ×3; neighbours 10 Mg at 3.18–3.34 Å, 2 K at 3.26 Å
Mg ×6; neighbours 10 Mg at 3.13–3.34 Å, 1 Sn at 3.15 Å, 1 K at 3.38 Å
Mg ×2; neighbours 12 Mg at 3.21–3.27 Å
Sn ×1; neighbours 12 Mg at 3.15–3.26 Å
Volume 388.1 Å³ per formula unit, formation energy 26 kcal/mol